Polymorphs of ZnH16C4N10S4O6 (computed, machine-learned potential, ±6 kcal/mol)

a) P2_1/c, 523.8 Å³ per formula unit, energy above the lowest 6.3 kcal/mol
   Zn: 4 S at 2.32–2.40 Å
   H: 0 to 1 N at 1.01–1.03 Å
   C: 1 to 3 N at 1.28–1.36 Å, 0 to 1 S at 1.64 Å
   S: 0 to 1 C at 1.64 Å, 1 Zn at 2.32–2.40 Å, 0 to 1 N at 1.64 Å
   N: 0 to 2 H at 1.01–1.03 Å, 0 to 1 C at 1.28–1.36 Å, 0 to 1 S at 1.64 Å, 0 to 3 O at 1.23–1.26 Å
   O: 1 N at 1.23–1.26 Å

b) Pccn, 483.2 Å³ per formula unit, energy above the lowest 0.0 kcal/mol
   Zn: 4 S at 2.30–2.37 Å
   H: 0 to 1 N at 1.01–1.04 Å
   C: 1 to 3 N at 1.27–1.35 Å, 0 to 1 S at 1.66 Å
   S: 0 to 1 C at 1.66 Å, 1 Zn at 2.30–2.37 Å, 0 to 1 N at 1.63 Å, 0 to 1 S at 2.28 Å
   N: 0 to 2 H at 1.01–1.04 Å, 0 to 1 C at 1.27–1.35 Å, 0 to 1 S at 1.63 Å, 0 to 3 O at 1.22–1.27 Å
   O: 1 N at 1.22–1.27 Å

Crystal structures (±1.2 kcal/mol per atom)

### CaZn3
Space group P1 (No. 1), 32 atoms in the conventional cell
Cell: a = 7.243 Å, b = 8.988 Å, c = 10.659 Å, α = 69.05 °, β = 81.93 °, γ = 89.83 °
Ca ×1 at 0.7049 0.9843 0.9674; neighbours 13 Zn at 3.08–3.47 Å, 3 Ca at 3.68–3.79 Å
Ca ×1 at 0.2064 0.5103 0.9142; neighbours 13 Zn at 3.07–3.46 Å, 4 Ca at 3.70–3.97 Å
Ca ×1 at 0.3032 0.4468 0.5610; neighbours 11 Zn at 2.99–3.67 Å, 6 Ca at 3.67–4.40 Å
Ca ×1 at 0.8155 0.4751 0.4985; neighbours 12 Zn at 3.04–3.31 Å, 3 Ca at 3.67–3.94 Å
Ca ×1 at 0.6310 0.1575 0.3628; neighbours 12 Zn at 3.15–3.72 Å, 3 Ca at 3.77–4.40 Å
Ca ×1 at 0.2071 0.0835 0.9270; neighbours 14 Zn at 3.04–3.44 Å, 4 Ca at 3.68–4.06 Å
Ca ×1 at 0.2058 0.8741 0.4948; neighbours 13 Zn at 2.90–3.69 Å, 2 Ca at 3.73–3.77 Å
Ca ×1 at 0.6982 0.5671 0.9572; neighbours 14 Zn at 2.97–3.36 Å, 3 Ca at 3.70–3.79 Å
Zn ×1 at 0.5533 0.7638 0.3609; neighbours 4 Zn at 2.48–2.97 Å, 4 Ca at 3.06–3.59 Å
Zn ×1 at 0.9486 0.1460 0.6749; neighbours 6 Zn at 2.52–2.74 Å, 4 Ca at 3.12–3.49 Å
Zn ×1 at 0.0493 0.8421 0.8068; neighbours 6 Zn at 2.59–2.79 Å, 5 Ca at 3.07–3.35 Å
Zn ×1 at 0.9172 0.3358 0.8063; neighbours 4 Zn at 2.51–2.64 Å, 6 Ca at 3.14–3.43 Å
Zn ×1 at 0.6308 0.5683 0.2425; neighbours 5 Zn at 2.52–2.99 Å, 4 Ca at 3.02–3.67 Å
Zn ×1 at 0.2878 0.0937 0.6262; neighbours 5 Zn at 2.46–2.79 Å, 4 Ca at 2.90–3.36 Å
Zn ×1 at 0.5548 0.3602 0.7991; neighbours 4 Zn at 2.58–2.65 Å, 6 Ca at 3.16–3.47 Å
Zn ×1 at 0.1625 0.6668 0.3000; neighbours 5 Zn at 2.63–2.87 Å, 3 Ca at 3.09–3.29 Å
Zn ×1 at 0.9338 0.6334 0.6898; neighbours 5 Zn at 2.51–2.90 Å, 5 Ca at 2.92–3.53 Å
Zn ×1 at 0.9904 0.7327 0.0778; neighbours 6 Zn at 2.59–2.99 Å, 4 Ca at 3.09–3.35 Å
Zn ×1 at 0.4899 0.2384 0.0678; neighbours 5 Zn at 2.61–2.78 Å, 5 Ca at 3.07–3.30 Å
Zn ×1 at 0.7642 0.9009 0.6779; neighbours 7 Zn at 2.57–2.73 Å, 4 Ca at 3.36–3.59 Å
Zn ×1 at 0.4218 0.8484 0.7954; neighbours 6 Zn at 2.58–2.80 Å, 5 Ca at 3.16–3.69 Å
Zn ×1 at 0.1056 0.2443 0.4239; neighbours 5 Zn at 2.58–2.68 Å, 4 Ca at 3.16–3.72 Å
Zn ×1 at 0.1464 0.1740 0.2078; neighbours 7 Zn at 2.58–2.69 Å, 3 Ca at 3.34–3.46 Å
Zn ×1 at 0.3698 0.7406 0.0607; neighbours 6 Zn at 2.61–2.93 Å, 4 Ca at 3.08–3.31 Å
Zn ×1 at 0.5420 0.6668 0.6588; neighbours 6 Zn at 2.62–2.97 Å, 5 Ca at 3.16–3.36 Å
Zn ×1 at 0.3599 0.9442 0.1942; neighbours 6 Zn at 2.52–3.05 Å, 3 Ca at 3.04–3.15 Å
Zn ×1 at 0.8666 0.2332 0.0704; neighbours 5 Zn at 2.60–2.79 Å, 5 Ca at 3.12–3.31 Å
Zn ×1 at 0.9529 0.4272 0.2106; neighbours 6 Zn at 2.59–2.79 Å, 4 Ca at 3.18–3.35 Å
Zn ×1 at 0.3380 0.4315 0.2055; neighbours 7 Zn at 2.60–2.87 Å, 3 Ca at 3.21–3.38 Å
Zn ×1 at 0.5913 0.1566 0.6791; neighbours 5 Zn at 2.46–2.80 Å, 5 Ca at 3.12–3.44 Å
Zn ×1 at 0.8146 0.8253 0.4653; neighbours 5 Zn at 2.48–2.66 Å, 3 Ca at 2.95–3.15 Å
Zn ×1 at 0.9361 0.9267 0.2156; neighbours 6 Zn at 2.51–3.05 Å, 4 Ca at 3.21–3.68 Å
Volume 80.1 Å³ per formula unit, formation energy -14 kcal/mol

---

### CaZn
Space group P-6m2 (No. 187), 2 atoms in the conventional cell
Cell: a = 3.897 Å, c = 4.306 Å
Ca ×1 at 0.0000 0.0000 0.5000; neighbours 6 Zn at 3.11 Å, 8 Ca at 3.90–4.31 Å
Zn ×1 at 0.6667 0.3333 0.0000; neighbours 6 Ca at 3.11 Å
Volume 56.6 Å³ per formula unit, formation energy 1 kcal/mol

---

### CaZn
Space group R-3m (No. 166), 6 atoms in the conventional cell
Cell: a = 4.001 Å, c = 12.450 Å
Ca ×3 at 0.0000 0.0000 0.0000; neighbours 6 Zn at 3.10 Å, 6 Ca at 4.00 Å
Zn ×3 at 0.3333 0.6667 0.1667; neighbours 6 Ca at 3.10 Å
Volume 57.5 Å³ per formula unit, formation energy 1 kcal/mol
Same arrangement of atoms: MoN

---

### Ca3Zn
Space group Fm-3m (No. 225), 16 atoms in the conventional cell
Cell: a = 8.027 Å
Ca ×4 at 0.0000 0.0000 0.0000; neighbours 8 Ca at 3.48 Å
Ca ×8 at 0.7500 0.7500 0.2500; neighbours 10 Ca at 3.48–4.01 Å, 4 Zn at 3.48 Å
Zn ×4 at 0.0000 0.5000 0.0000; neighbours 8 Ca at 3.48 Å
Volume 129.3 Å³ per formula unit, formation energy 9 kcal/mol
Same arrangement of atoms: Rb3Pb, Na3Ni, Rb3Sn, Rb3Pm

---

### Cd
Space group Fm-3m (No. 225), 4 atoms in the conventional cell
Cell: a = 4.383 Å
Cd ×4 at 0.0000 0.0000 0.0000; neighbours 12 Cd at 3.10 Å
Volume 21.0 Å³ per formula unit, formation energy 0 kcal/mol
Same arrangement of atoms: Au, Re, Ho, Fe

---

### Cd
Space group Im-3m (No. 229), 2 atoms in the conventional cell
Cell: a = 3.501 Å
Cd ×2 at 0.0000 0.0000 0.0000; neighbours 14 Cd at 3.03–3.50 Å
Volume 21.5 Å³ per formula unit, formation energy 2 kcal/mol
Same arrangement of atoms: Ba, Pr, Pu, Ho

---

### CeCd11
Space group Pm-3m (No. 221), 36 atoms in the conventional cell
Cell: a = 9.256 Å
Ce ×3 at 0.5000 0.0000 0.0000; neighbours 20 Cd at 3.49–3.78 Å
Cd ×12 at 0.0000 0.3455 0.3455; neighbours 8 Cd at 2.86–2.94 Å, 2 Ce at 3.50 Å
Cd ×12 at 0.2663 0.2663 0.5000; neighbours 11 Cd at 2.94–3.48 Å, 1 Ce at 3.49 Å
Cd ×8 at 0.1573 0.1573 0.8427; neighbours 9 Cd at 2.86–3.48 Å, 3 Ce at 3.78 Å
Cd ×1 at 0.5000 0.5000 0.5000; neighbours 12 Cd at 3.06 Å
Volume 264.4 Å³ per formula unit, formation energy -51 kcal/mol
Same arrangement of atoms: LaCd11, PuCd11, NdCd11, SmCd11

---

### Ce3Cd
Space group I4/mmm (No. 139), 8 atoms in the conventional cell
Cell: a = 4.808 Å, c = 9.908 Å
Ce ×4 at 0.0000 0.5000 0.2500; neighbours 14 Ce at 3.40–4.95 Å, 4 Cd at 3.45 Å
Ce ×2 at 0.5000 0.5000 0.0000; neighbours 4 Cd at 3.40 Å, 12 Ce at 3.45–4.81 Å
Cd ×2 at 0.5000 0.5000 0.5000; neighbours 12 Ce at 3.40–3.45 Å
Volume 114.5 Å³ per formula unit, formation energy -11 kcal/mol
Same arrangement of atoms: La3Zn, Sm3Ti, Nd3Cd

### CaZn2Si2O8
Space group Fmm2 (No. 42), 52 atoms in the conventional cell
Cell: a = 6.209 Å, b = 12.521 Å, c = 8.529 Å
Ca ×4 at 0.5000 0.5000 0.1021; neighbours 6 O at 2.37–2.56 Å
Zn ×8 at 0.7500 0.2500 0.4954; neighbours 4 O at 1.94 Å
Si ×8 at 0.5000 0.3818 0.7333; neighbours 4 O at 1.61–1.67 Å
O ×8 at 0.0000 0.2947 0.3749; neighbours 1 Si at 1.63 Å, 2 Zn at 1.94 Å
O ×16 at 0.2826 0.3744 0.6310; neighbours 1 Si at 1.61 Å, 1 Zn at 1.95 Å, 1 Ca at 2.37 Å
O ×4 at 0.5000 0.5000 0.8241; neighbours 2 Si at 1.67 Å, 1 Ca at 2.37 Å
O ×4 at 0.5000 0.5000 0.4027; neighbours 1 Ca at 2.56 Å
Volume 165.8 Å³ per formula unit, formation energy -726 kcal/mol

### Sc6Pd7Al16
Space group Fm-3m (No. 225), 116 atoms in the conventional cell
Cell: a = 12.360 Å
Sc ×24 at 0.0000 0.0000 0.6919; neighbours 8 Al at 2.91–3.13 Å, 5 Pd at 3.17–3.81 Å, 4 Sc at 3.35 Å
Al ×32 at 0.1202 0.1202 0.8798; neighbours 4 Pd at 2.57–2.71 Å, 6 Al at 2.77–2.97 Å, 3 Sc at 3.13 Å
Al ×32 at 0.8345 0.8345 0.6655; neighbours 3 Pd at 2.52 Å, 6 Al at 2.77–2.95 Å, 3 Sc at 2.91 Å
Pd ×4 at 0.0000 0.0000 0.0000; neighbours 8 Al at 2.57 Å, 6 Sc at 3.81 Å
Pd ×24 at 0.2500 0.2500 0.0000; neighbours 8 Al at 2.52–2.71 Å, 4 Sc at 3.17 Å
Volume 472.1 Å³ per formula unit, formation energy -505 kcal/mol

### H2Si2O3
Space group P1 (No. 1), 70 atoms in the conventional cell
Cell: a = 9.878 Å, b = 10.189 Å, c = 11.838 Å, α = 77.98 °, β = 65.41 °, γ = 61.02 °
Si: neighbours 2 to 3 O at 1.61–1.65 Å, 0 to 1 Si at 2.34 Å, 0 to 1 H at 1.45–1.48 Å
H: neighbours 0 to 1 Si at 1.45–1.48 Å, 0 to 1 O at 0.96 Å
O: neighbours 1 to 2 Si at 1.61–1.65 Å, 0 to 1 H at 0.96 Å
Volume 94.8 Å³ per formula unit, formation energy -297 kcal/mol

### TaWSe4
Space group P-6m2 (No. 187), 6 atoms in the conventional cell
Cell: a = 3.359 Å, c = 12.756 Å
Ta ×1 at 0.0000 0.0000 0.0000; neighbours 6 Se at 2.57 Å
W ×1 at 0.0000 0.0000 0.5000; neighbours 6 Se at 2.54 Å
Se ×2 at 0.6667 0.3333 0.1324; neighbours 3 Ta at 2.57 Å
Se ×2 at 0.3333 0.6667 0.3713; neighbours 3 W at 2.54 Å
Volume 124.7 Å³ per formula unit, formation energy -107 kcal/mol

### K2MnV2O7
Space group P-42_1m (No. 113), 24 atoms in the conventional cell
Cell: a = 8.597 Å, c = 5.463 Å
K ×4 at 0.1606 0.3394 0.0087; neighbours 8 O at 2.71–3.08 Å
Mn ×2 at 0.0000 0.0000 0.5000; neighbours 4 O at 2.02 Å
V ×4 at 0.6406 0.8594 0.4397; neighbours 4 O at 1.65–1.80 Å
O ×2 at 0.5000 0.0000 0.3345; neighbours 2 V at 1.80 Å, 2 K at 2.71 Å
O ×4 at 0.8551 0.3551 0.2583; neighbours 1 V at 1.65 Å, 3 K at 2.78–2.96 Å
O ×8 at 0.9125 0.1845 0.6838; neighbours 1 V at 1.71 Å, 1 Mn at 2.02 Å, 2 K at 2.75–3.08 Å
Volume 201.8 Å³ per formula unit, formation energy -665 kcal/mol

### NaMg14CrO16
Space group P4/mmm (No. 123), 32 atoms in the conventional cell
Cell: a = 8.411 Å, c = 4.197 Å
Na ×1 at 0.0000 0.0000 0.0000; neighbours 6 O at 2.10–2.24 Å
Mg ×2 at 0.0000 0.5000 0.0000; neighbours 6 O at 1.97–2.21 Å
Mg ×4 at 0.0000 0.2449 0.5000; neighbours 6 O at 2.06–2.15 Å
Mg ×4 at 0.5000 0.2454 0.5000; neighbours 6 O at 2.06–2.14 Å
Mg ×4 at 0.2447 0.2447 0.0000; neighbours 6 O at 2.07–2.15 Å
Cr ×1 at 0.5000 0.5000 0.0000; neighbours 6 O at 2.00–2.10 Å
O ×4 at 0.2660 0.0000 0.0000; neighbours 5 Mg at 1.97–2.11 Å, 1 Na at 2.24 Å
O ×4 at 0.2626 0.5000 0.0000; neighbours 1 Cr at 2.00 Å, 5 Mg at 2.10–2.21 Å
O ×4 at 0.2520 0.2520 0.5000; neighbours 6 Mg at 2.09–2.12 Å
O ×1 at 0.0000 0.0000 0.5000; neighbours 4 Mg at 2.06 Å, 2 Na at 2.10 Å
O ×2 at 0.0000 0.5000 0.5000; neighbours 6 Mg at 2.06–2.15 Å
O ×1 at 0.5000 0.5000 0.5000; neighbours 2 Cr at 2.10 Å, 4 Mg at 2.14 Å
Volume 297.0 Å³ per formula unit, formation energy -2195 kcal/mol

### CdPdF4
Space group P2_1/c (No. 14), 12 atoms in the conventional cell
Cell: a = 5.391 Å, b = 5.371 Å, c = 5.380 Å, β = 91.23 °
Cd ×2 at 0.0000 0.5000 0.5000; neighbours 6 F at 2.20–2.26 Å
Pd ×2 at 0.5000 0.5000 0.0000; neighbours 6 F at 2.15–2.18 Å
F ×4 at 0.6611 0.1680 0.1729; neighbours 2 Pd at 2.18 Å, 1 Cd at 2.26 Å
F ×4 at 0.8370 0.8420 0.6527; neighbours 1 Pd at 2.15 Å, 2 Cd at 2.20 Å
Volume 77.9 Å³ per formula unit, formation energy -254 kcal/mol

### CdPb2UO6
Space group P2_1/c (No. 14), 20 atoms in the conventional cell
Cell: a = 5.838 Å, b = 6.056 Å, c = 10.363 Å, β = 124.16 °
U ×2 at 0.5000 0.0000 0.0000; neighbours 6 O at 1.98–2.17 Å
Cd ×2 at 0.0000 0.0000 0.5000; neighbours 6 O at 2.27–2.39 Å
Pb ×4 at 0.2162 0.9520 0.2320; neighbours 7 O at 2.35–3.03 Å
O ×4 at 0.3739 0.7749 0.5449; neighbours 1 U at 1.98 Å, 1 Cd at 2.39 Å, 3 Pb at 2.76–3.03 Å
O ×4 at 0.7903 0.6725 0.4777; neighbours 1 U at 2.11 Å, 1 Cd at 2.27 Å, 2 Pb at 2.52–2.53 Å
O ×4 at 0.1643 0.5413 0.2564; neighbours 1 U at 2.17 Å, 1 Cd at 2.28 Å, 2 Pb at 2.35–2.54 Å
Volume 151.6 Å³ per formula unit, formation energy -472 kcal/mol

CaXZn2, X = La, Nd, Pm, Eu and Dy, space group Fm-3m (No. 225) (±5 kJ/mol per atom)

CaLaZn2: a 7.428 Å; X–Zn distance 3.22 Å; formation energy from the elements −109 kJ/mol. CaNdZn2: a 7.298 Å; X–Zn distance 3.16 Å; formation energy from the elements −104 kJ/mol. CaPmZn2: a 7.274 Å; X–Zn distance 3.15 Å; formation energy from the elements −103 kJ/mol. CaEuZn2: a 7.460 Å; X–Zn distance 3.23 Å; formation energy from the elements −77 kJ/mol. CaDyZn2: a 7.183 Å; X–Zn distance 3.11 Å; formation energy from the elements −98 kJ/mol.

Polymorphs of CaZn (±0.3 kcal/mol)

1) Pm-3m, 49.7 Å³ per formula unit, energy above the lowest 1.2 kcal/mol
   Ca: 8 Zn at 3.18 Å, 6 Ca at 3.68 Å
   Zn: 8 Ca at 3.18 Å
2) Cmcm, 53.1 Å³ per formula unit, energy above the lowest 0.0 kcal/mol
   Ca: 7 Zn at 3.18–3.32 Å, 10 Ca at 3.86–4.40 Å
   Zn: 2 Zn at 2.65 Å, 7 Ca at 3.18–3.32 Å
3) P-6m2, 56.6 Å³ per formula unit, energy above the lowest 10.2 kcal/mol
   Ca: 6 Zn at 3.11 Å, 8 Ca at 3.90–4.31 Å
   Zn: 6 Ca at 3.11 Å

Crystal structure (±5 kJ/mol per atom)

### CaMgZn2
Space group R-3m (No. 166), 12 atoms in the conventional cell
Cell: a = 4.590 Å, c = 15.012 Å
Ca ×3 at 0.3333 0.6667 0.6667; neighbours 8 Zn at 3.08–3.28 Å, 6 Mg at 3.64 Å
Mg ×3 at 0.0000 0.0000 0.5000; neighbours 6 Zn at 2.71 Å, 6 Ca at 3.64 Å
Zn ×6 at 0.6667 0.3333 0.5383; neighbours 3 Mg at 2.71 Å, 3 Zn at 2.89 Å, 4 Ca at 3.08–3.28 Å
Volume 91.3 Å³ per formula unit, formation energy -46 kJ/mol